Crystal structure (calculated, ±0.03 eV per atom)

### AgBiS2
Space group Fdd2 (No. 43), 32 atoms in the conventional cell
Cell: a = 7.918 Å, b = 11.173 Å, c = 8.007 Å
Ag ×8 at 0.5000 0.5000 0.7749
Bi ×8 at 0.2500 0.7500 0.0081
S ×16 at 0.5135 0.7482 0.7337
Volume 88.5 Å³ per formula unit, formation energy -0.88 eV per formula unit

Crystal structures (±1.5 kcal/mol per atom)

CoV5O23
Space group P-1 (No. 2), 58 atoms in the conventional cell
Cell: a = 8.290 Å, b = 9.968 Å, c = 10.444 Å, α = 110.20 °, β = 94.72 °, γ = 106.45 °
V ×2 at 0.9385 0.6057 0.8461; neighbours 6 O at 1.57–2.39 Å
V ×2 at 0.2891 0.5510 0.7895; neighbours 6 O at 1.57–2.43 Å
V ×2 at 0.1492 0.7570 0.6937; neighbours 6 O at 1.65–2.15 Å
V ×2 at 0.1976 0.4912 0.4715; neighbours 6 O at 1.66–2.21 Å
V ×2 at 0.0280 0.7240 0.4015; neighbours 6 O at 1.58–2.46 Å
Co ×2 at 0.7383 0.0085 0.8773; neighbours 3 O at 1.59–1.60 Å
O ×2 at 0.8499 0.6393 0.9757; neighbours 1 V at 1.57 Å
O ×2 at 0.8655 0.3753 0.7641; neighbours 1 O at 1.31 Å, 2 V at 2.04–2.08 Å
O ×2 at 0.1415 0.6065 0.9100; neighbours 2 V at 1.76–1.88 Å
O ×2 at 0.4567 0.5710 0.8864; neighbours 1 V at 1.57 Å
O ×2 at 0.3523 0.5238 0.6047; neighbours 2 V at 1.69–1.99 Å
O ×2 at 0.3255 0.7612 0.7834; neighbours 2 V at 1.65–2.05 Å
O ×2 at 0.2494 0.9805 0.6981; neighbours 1 O at 1.33 Å, 1 V at 2.13 Å
O ×2 at 0.0286 0.7928 0.8196; neighbours 2 V at 1.72–1.93 Å
O ×2 at 0.0481 0.5457 0.6359; neighbours 6 V at 1.88–2.46 Å
O ×2 at 0.2552 0.4463 0.3174; neighbours 2 V at 1.66–2.06 Å
O ×2 at 0.2137 0.6989 0.5083; neighbours 3 V at 1.93–1.98 Å
O ×2 at 0.0967 0.8977 0.4270; neighbours 1 V at 1.58 Å
O ×2 at 0.8305 0.6457 0.2722; neighbours 2 V at 1.78–1.82 Å
O ×2 at 0.9247 0.7127 0.5465; neighbours 3 V at 1.82–2.15 Å
O ×2 at 0.5530 0.9369 0.6027; neighbours 1 O at 1.27 Å
O ×2 at 0.7049 0.8509 0.8968; neighbours 1 Co at 1.60 Å
O ×2 at 0.9089 0.0822 0.8323; neighbours 1 Co at 1.59 Å
O ×2 at 0.7111 0.2988 0.7704; neighbours 1 O at 1.31 Å
O ×2 at 0.5718 0.7276 0.4613; neighbours 1 O at 1.26 Å
O ×2 at 0.5896 0.0809 0.9103; neighbours 1 Co at 1.60 Å
O ×2 at 0.4265 0.1393 0.5165; neighbours 2 O at 1.26 Å
O ×2 at 0.3420 0.2174 0.8289; neighbours 1 O at 1.22 Å
O ×2 at 0.2564 0.0904 0.8169; neighbours 2 O at 1.22–1.33 Å
Volume 380.5 Å³ per formula unit, formation energy -780 kcal/mol

---

U3Ni3Sn2Sb2
Space group I2_13 (No. 199), 40 atoms in the conventional cell
Cell: a = 9.328 Å
U ×12 at 0.7500 0.1254 0.0000; neighbours 4 Ni at 2.85 Å, 4 Sb at 3.21–3.25 Å, 4 Sn at 3.23 Å, 8 U at 4.36 Å
Ni ×12 at 0.7500 0.6262 0.0000; neighbours 2 Sb at 2.59 Å, 2 Sn at 2.61 Å, 4 U at 2.85 Å
Sn ×8 at 0.5831 0.5831 0.5831; neighbours 3 Ni at 2.61 Å, 6 U at 3.23 Å
Sb ×8 at 0.6683 0.8317 0.1683; neighbours 3 Ni at 2.59 Å, 6 U at 3.21–3.25 Å
Volume 202.9 Å³ per formula unit, formation energy -138 kcal/mol

---

HTeO3
Space group Pna2_1 (No. 33), 40 atoms in the conventional cell
Cell: a = 12.058 Å, b = 7.998 Å, c = 4.711 Å
Te ×4 at 0.8906 0.9661 0.9833; neighbours 6 O at 1.86–1.95 Å
Te ×4 at 0.5594 0.8587 0.8490; neighbours 4 O at 1.86–2.09 Å
H ×4 at 0.7520 0.1146 0.6986; neighbours 1 O at 0.99 Å
H ×4 at 0.7798 0.8870 0.3921; neighbours 1 O at 0.98 Å
O ×4 at 0.7702 0.9952 0.7186; neighbours 1 H at 0.99 Å, 1 Te at 1.93 Å
O ×4 at 0.5495 0.9555 0.4902; neighbours 2 Te at 1.86–2.09 Å
O ×4 at 0.1464 0.8377 0.6709; neighbours 2 Te at 1.86–2.07 Å
O ×4 at 0.0153 0.9087 0.2228; neighbours 2 Te at 1.93 Å
O ×4 at 0.9247 0.7656 0.7820; neighbours 2 Te at 1.91–1.93 Å
O ×4 at 0.7935 0.8319 0.2088; neighbours 1 H at 0.98 Å, 1 Te at 1.91 Å
Volume 56.8 Å³ per formula unit, formation energy -126 kcal/mol